Polymorphs of CaMg (computed, ±7 meV/atom)

A) R-3m, 66.4 Å³ per formula unit, energy above the lowest 139 meV/atom
   Ca: 6 Mg at 3.51 Å, 6 Ca at 3.72 Å
   Mg: 6 Ca at 3.51 Å
B) P3m1, 66.6 Å³ per formula unit, energy above the lowest 152 meV/atom
   Ca: 3 Mg at 3.50 Å, 9 Ca at 3.72–3.90 Å
   Ca: 3 Mg at 3.48 Å, 9 Ca at 3.72–3.90 Å
   Ca: 6 Mg at 3.49–3.51 Å, 6 Ca at 3.72 Å
   Mg: 6 Ca at 3.50 Å
   Mg: 3 Mg at 3.20 Å, 3 Ca at 3.48 Å
   Mg: 3 Mg at 3.20 Å, 3 Ca at 3.49 Å
C) Pm-3m, 62.5 Å³ per formula unit, energy above the lowest 0 meV/atom
   Ca: 8 Mg at 3.44 Å, 6 Ca at 3.97 Å
   Mg: 8 Ca at 3.44 Å